Crystal structures (computed, from a machine-learned potential, ±5 kJ/mol per atom)

### Sr5Fe3F19
Space group Cc (No. 9), 108 atoms in the conventional cell
Cell: a = 15.995 Å, b = 14.146 Å, c = 7.278 Å, β = 116.79 °
Sr ×4 at 0.7305 0.5668 0.2401; neighbours 9 F at 2.41–2.84 Å
Sr ×4 at 0.9304 0.7711 0.4174; neighbours 9 F at 2.49–2.65 Å
Sr ×4 at 0.9801 0.5270 0.7724; neighbours 9 F at 2.35–2.72 Å
Sr ×4 at 0.2590 0.5638 0.2182; neighbours 10 F at 2.35–3.27 Å
Sr ×4 at 0.0629 0.7731 0.0343; neighbours 9 F at 2.34–2.80 Å
Fe ×4 at 0.5048 0.5013 0.3265; neighbours 6 F at 1.88–2.04 Å
Fe ×4 at 0.1610 0.6650 0.6326; neighbours 6 F at 1.91–1.95 Å
Fe ×4 at 0.8301 0.6713 0.8394; neighbours 6 F at 1.87–1.98 Å
F ×4 at 0.0748 0.7162 0.3658; neighbours 1 Fe at 1.95 Å, 2 Sr at 2.47–2.62 Å
F ×4 at 0.0657 0.8948 0.4852; neighbours 1 Fe at 1.88 Å, 2 Sr at 2.51–2.65 Å
F ×4 at 0.0769 0.5628 0.5987; neighbours 1 Fe at 1.91 Å, 3 Sr at 2.45–3.19 Å
F ×4 at 0.8962 0.5982 0.3844; neighbours 4 Sr at 2.41–2.72 Å
F ×4 at 0.7555 0.7386 0.2146; neighbours 1 Fe at 1.92 Å, 2 Sr at 2.48–2.55 Å
F ×4 at 0.7417 0.3963 0.4036; neighbours 1 Fe at 1.93 Å, 2 Sr at 2.59–2.66 Å
F ×4 at 0.2477 0.5968 0.8781; neighbours 1 Fe at 1.95 Å, 2 Sr at 2.44–2.60 Å
F ×4 at 0.3894 0.4451 0.2701; neighbours 1 Fe at 1.88 Å, 2 Sr at 2.57–2.65 Å
F ×4 at 0.0901 0.7419 0.7310; neighbours 1 Fe at 1.93 Å, 2 Sr at 2.48–2.58 Å
F ×4 at 0.6233 0.5631 0.4225; neighbours 1 Fe at 1.91 Å, 3 Sr at 2.60–2.84 Å
F ×4 at 0.2114 0.4141 0.9899; neighbours 1 Fe at 1.93 Å, 2 Sr at 2.44–2.59 Å
F ×4 at 0.8050 0.5679 0.6369; neighbours 1 Fe at 1.98 Å, 3 Sr at 2.53–2.58 Å
F ×4 at 0.9207 0.7036 0.7346; neighbours 1 Fe at 1.97 Å, 3 Sr at 2.53–2.64 Å
F ×4 at 0.1036 0.6145 0.0282; neighbours 3 Sr at 2.34–2.36 Å
F ×4 at 0.9297 0.5938 0.0232; neighbours 1 Fe at 1.90 Å, 2 Sr at 2.35–2.49 Å
F ×4 at 0.2363 0.7452 0.1688; neighbours 1 Fe at 1.87 Å, 2 Sr at 2.52–2.59 Å
F ×4 at 0.9431 0.1154 0.2064; neighbours 1 Fe at 1.89 Å, 3 Sr at 2.58–3.07 Å
F ×4 at 0.8880 0.7722 0.0346; neighbours 1 Fe at 1.93 Å, 3 Sr at 2.55–3.27 Å
F ×4 at 0.0089 0.9435 0.0887; neighbours 2 Fe at 1.94–2.04 Å, 1 Sr at 2.65 Å
Volume 367.5 Å³ per formula unit, formation energy -9159 kJ/mol

---

### Li5CuP3O11
Space group P-1 (No. 2), 40 atoms in the conventional cell
Cell: a = 5.260 Å, b = 8.228 Å, c = 9.594 Å, α = 96.97 °, β = 92.08 °, γ = 94.05 °
Li ×2 at 0.2251 0.6764 0.3527; neighbours 5 O at 2.02–2.22 Å
Li ×2 at 0.2805 0.3508 0.8359; neighbours 4 O at 1.99–2.36 Å
Li ×2 at 0.3153 0.6117 0.6874; neighbours 4 O at 1.89–2.44 Å
Li ×2 at 0.1832 0.3931 0.1573; neighbours 4 O at 1.97–2.30 Å
Li ×2 at 0.5041 0.9865 0.8579; neighbours 4 O at 1.87–1.98 Å
Cu ×1 at 0.0000 0.0000 0.0000; neighbours 4 O at 1.90–2.06 Å
Cu ×1 at 0.5000 0.0000 0.5000; neighbours 4 O at 1.92–1.97 Å
P ×2 at 0.0219 0.0376 0.3065; neighbours 4 O at 1.50–1.61 Å
P ×2 at 0.2300 0.6981 0.0116; neighbours 4 O at 1.52–1.56 Å
P ×2 at 0.2557 0.3300 0.4696; neighbours 4 O at 1.50–1.61 Å
O ×2 at 0.9651 0.7627 0.0483; neighbours 1 P at 1.56 Å, 2 Li at 1.99–2.30 Å, 1 Cu at 2.06 Å
O ×2 at 0.0155 0.2098 0.4045; neighbours 2 P at 1.61 Å
O ×2 at 0.1534 0.0895 0.1772; neighbours 1 P at 1.53 Å, 1 Cu at 1.90 Å, 1 Li at 1.98 Å
O ×2 at 0.1891 0.5822 0.8725; neighbours 1 P at 1.54 Å, 3 Li at 1.96–2.00 Å
O ×2 at 0.1619 0.4050 0.6073; neighbours 1 P at 1.50 Å, 3 Li at 1.89–2.36 Å
O ×2 at 0.2514 0.0262 0.7186; neighbours 1 P at 1.50 Å, 1 Li at 1.92 Å
O ×2 at 0.1912 0.9288 0.3789; neighbours 1 P at 1.51 Å, 1 Cu at 1.97 Å, 1 Li at 2.08 Å
O ×2 at 0.3169 0.4427 0.3596; neighbours 1 P at 1.52 Å, 3 Li at 2.02–2.07 Å
O ×2 at 0.3351 0.6127 0.1325; neighbours 1 P at 1.53 Å, 3 Li at 1.97–2.22 Å
O ×2 at 0.4072 0.8459 0.9892; neighbours 1 P at 1.52 Å, 2 Li at 1.87–1.91 Å
O ×2 at 0.5131 0.7698 0.5152; neighbours 1 P at 1.53 Å, 1 Cu at 1.92 Å, 2 Li at 2.17–2.44 Å
Volume 205.3 Å³ per formula unit, formation energy -4717 kJ/mol

---

### LiBH
Space group Pnma (No. 62), 12 atoms in the conventional cell
Cell: a = 6.418 Å, b = 3.051 Å, c = 5.112 Å
Li ×4 at 0.3019 0.7500 0.1844; neighbours 3 H at 2.03–2.25 Å, 6 B at 2.32–2.52 Å
B ×4 at 0.9960 0.7500 0.9332; neighbours 1 H at 1.25 Å, 2 B at 1.67 Å, 6 Li at 2.32–2.52 Å
H ×4 at 0.5113 0.2500 0.1880; neighbours 1 B at 1.25 Å, 3 Li at 2.03–2.25 Å
Volume 25.0 Å³ per formula unit, formation energy -83 kJ/mol

---

### Li2VO2F
Space group C2 (No. 5), 48 atoms in the conventional cell
Cell: a = 5.023 Å, b = 8.715 Å, c = 9.665 Å, β = 99.90 °
Li ×4 at 0.7512 0.5916 0.7469; neighbours 4 O at 1.98–2.17 Å, 2 F at 2.07–2.11 Å
Li ×4 at 0.7651 0.7521 0.2503; neighbours 4 O at 2.01–2.15 Å, 2 F at 2.11–2.18 Å
Li ×2 at 0.0000 0.9063 0.5000; neighbours 2 O at 1.99 Å, 4 F at 2.07–2.11 Å
Li ×4 at 0.2372 0.9010 0.2572; neighbours 4 O at 1.98–2.27 Å, 2 F at 2.08–2.10 Å
Li ×2 at 0.5000 0.7530 0.5000; neighbours 4 F at 2.01–2.06 Å, 2 O at 2.05 Å
V ×2 at 0.0000 0.7505 0.0000; neighbours 6 O at 2.01 Å
V ×2 at 0.0000 0.6043 0.5000; neighbours 2 O at 1.84 Å, 4 F at 2.04–2.08 Å
V ×2 at 0.5000 0.9163 0.0000; neighbours 6 O at 2.01 Å
V ×2 at 0.5000 0.5828 0.0000; neighbours 6 O at 2.00–2.02 Å
O ×4 at 0.8707 0.5831 0.1156; neighbours 3 V at 2.00 Å, 3 Li at 2.09–2.27 Å
O ×4 at 0.8782 0.7428 0.6191; neighbours 1 V at 1.84 Å, 5 Li at 1.98–2.05 Å
O ×4 at 0.1272 0.9163 0.8815; neighbours 3 V at 2.02 Å, 3 Li at 2.05–2.17 Å
O ×4 at 0.3742 0.7504 0.1183; neighbours 3 V at 2.01 Å, 3 Li at 2.07–2.15 Å
F ×4 at 0.6276 0.5832 0.3778; neighbours 1 V at 2.04 Å, 5 Li at 2.06–2.11 Å
F ×4 at 0.3842 0.9233 0.6173; neighbours 5 Li at 2.01–2.18 Å, 1 V at 2.08 Å
Volume 52.1 Å³ per formula unit, formation energy -1550 kJ/mol

---

### Cu2HPO5
Space group P2_1/c (No. 14), 36 atoms in the conventional cell
Cell: a = 5.849 Å, b = 8.316 Å, c = 9.919 Å, β = 125.96 °
Cu ×4 at 0.2512 0.9998 0.0002; neighbours 6 O at 1.95–2.39 Å
Cu ×4 at 0.6177 0.8760 0.6377; neighbours 5 O at 1.93–2.12 Å
P ×4 at 0.2576 0.7504 0.7662; neighbours 4 O at 1.52–1.56 Å
H ×4 at 0.9107 0.7886 0.9211; neighbours 1 O at 0.97 Å
O ×4 at 0.3648 0.9109 0.8660; neighbours 1 P at 1.56 Å, 2 Cu at 1.95 Å
O ×4 at 0.9380 0.7493 0.6438; neighbours 1 P at 1.52 Å, 2 Cu at 2.12–2.39 Å
O ×4 at 0.3541 0.6141 0.8967; neighbours 1 P at 1.56 Å, 2 Cu at 1.94–2.03 Å
O ×4 at 0.8765 0.8967 0.8761; neighbours 1 H at 0.97 Å, 3 Cu at 1.93–1.97 Å
O ×4 at 0.3922 0.7257 0.6743; neighbours 1 P at 1.53 Å, 2 Cu at 2.00–2.35 Å
Volume 97.6 Å³ per formula unit, formation energy -1391 kJ/mol

---

### Pr2NiB10
Space group Pbam (No. 55), 26 atoms in the conventional cell
Cell: a = 5.615 Å, b = 11.159 Å, c = 4.175 Å
Pr ×4 at 0.1884 0.3627 0.0000; neighbours 20 B at 2.88–3.01 Å, 2 Ni at 3.13 Å, 6 Pr at 3.72–4.65 Å
Ni ×2 at 0.0000 0.0000 0.5000; neighbours 8 B at 2.10–2.15 Å, 4 Pr at 3.13 Å
B ×4 at 0.3740 0.0412 0.5000; neighbours 4 B at 1.69–1.78 Å, 1 Ni at 2.15 Å, 4 Pr at 2.91–2.94 Å
B ×4 at 0.3422 0.1978 0.5000; neighbours 5 B at 1.67–1.76 Å, 4 Pr at 2.91–2.93 Å
B ×4 at 0.0328 0.1877 0.5000; neighbours 4 B at 1.67–1.77 Å, 1 Ni at 2.10 Å, 4 Pr at 2.90–2.99 Å
B ×8 at 0.2004 0.1136 0.7999; neighbours 4 B at 1.67–1.78 Å, 1 Ni at 2.11 Å, 4 Pr at 2.88–3.01 Å
Volume 130.8 Å³ per formula unit, formation energy -743 kJ/mol